Solid-state reactions, energies at 0 K (computed, from a machine-learned potential)

2 AlF3 + Ga2Se3 ⟶ Al2Se3 + 2 GaF3   610 ± 40 kJ/mol
3 KCl + LaBr3 ⟶ 3 KBr + LaCl3   -41 ± 7 kJ/mol
3 MgO + 2 YCl3 ⟶ 3 MgCl2 + Y2O3   -8 ± 20 kJ/mol
3 MgI2 + Lu2Te3 ⟶ 3 MgTe + 2 LuI3   126 ± 40 kJ/mol
3 KF + NdI3 ⟶ 3 KI + NdF3   -387 ± 7 kJ/mol
2 BaCl2 + HfTe2 ⟶ 2 BaTe + HfCl4   203 ± 30 kJ/mol